Relaxed crystal structures (computed, machine-learned potential, ±0.03 eV/atom)

### Sr3B2S6
Space group C2/c (No. 15), 44 atoms in the conventional cell
Cell: a = 10.141 Å, b = 6.584 Å, c = 15.349 Å, β = 102.24 °
Sr ×8 at 0.1628 0.5147 0.5867; neighbours 8 S at 3.00–3.15 Å
Sr ×4 at 0.0000 0.0210 0.7500; neighbours 8 S at 3.07–3.16 Å
B ×8 at 0.8612 0.6037 0.6353; neighbours 3 S at 1.81–1.84 Å
S ×8 at 0.9255 0.7996 0.5698; neighbours 1 B at 1.84 Å, 4 Sr at 3.02–3.15 Å
S ×8 at 0.7778 0.3051 0.2211; neighbours 1 B at 1.81 Å, 4 Sr at 3.00–3.16 Å
S ×8 at 0.8893 0.6599 0.1073; neighbours 1 B at 1.82 Å, 4 Sr at 3.07–3.11 Å
Volume 250.4 Å³ per formula unit, formation energy -1.638 eV/atom

### Rb2YInF6
Space group Fm-3m (No. 225), 40 atoms in the conventional cell
Cell: a = 9.433 Å
Rb ×8 at 0.7500 0.2500 0.2500; neighbours 12 F at 3.34 Å
Y ×4 at 0.0000 0.0000 0.0000; neighbours 6 F at 2.15 Å
In ×4 at 0.0000 0.5000 0.0000; neighbours 6 F at 2.57 Å
F ×24 at 0.7279 0.5000 0.0000; neighbours 1 Y at 2.15 Å, 1 In at 2.57 Å, 4 Rb at 3.34 Å
Volume 209.8 Å³ per formula unit, formation energy -3.228 eV/atom
Same arrangement of atoms: CsRb2GaBr6, Ba2CaBiO6, Cs2AgTaCl6, Sr2EuSbO6